# Crystal structures (computed, from a machine-learned potential, ±5 kJ/mol per atom)

LiTmPd2
Space group Fm-3m (No. 225), 16 atoms in the conventional cell
Cell: a = 6.501 Å
Li ×4; neighbours 8 Pd at 2.81 Å, 6 Tm at 3.25 Å
Tm ×4; neighbours 8 Pd at 2.81 Å, 6 Li at 3.25 Å, 12 Tm at 4.60 Å
Pd ×8; neighbours 4 Tm at 2.81 Å, 4 Li at 2.81 Å, 6 Pd at 3.25 Å
Volume 68.7 Å³ per formula unit, formation energy -269 kJ/mol

MnN2S2O14
Space group P1 (No. 1), 38 atoms in the conventional cell
Cell: a = 6.241 Å, b = 6.473 Å, c = 14.177 Å, α = 87.19 °, β = 88.06 °, γ = 66.35 °
Mn ×1; neighbours 5 O at 2.01–2.50 Å
Mn ×1; neighbours 5 O at 2.00–2.40 Å
S ×1; neighbours 4 O at 1.43–1.53 Å
S ×1; neighbours 4 O at 1.43–1.53 Å
S ×1; neighbours 4 O at 1.42–1.74 Å
S ×1; neighbours 4 O at 1.42–1.75 Å
N ×1; neighbours 2 O at 1.20–1.35 Å
N ×1; neighbours 2 O at 1.20–1.36 Å
N ×1; neighbours 1 O at 1.10 Å
N ×1; neighbours 1 O at 1.10 Å
O ×1; neighbours 1 S at 1.43 Å
O ×1; neighbours 1 S at 1.43 Å
O ×1; neighbours 1 S at 1.42 Å
O ×1; neighbours 1 S at 1.42 Å
O ×1; neighbours 1 S at 1.48 Å, 1 Mn at 2.03 Å
O ×1; neighbours 1 S at 1.48 Å, 1 Mn at 2.03 Å
O ×1; neighbours 1 S at 1.47 Å, 1 Mn at 2.08 Å
O ×1; neighbours 1 S at 1.46 Å, 1 Mn at 2.08 Å
O ×1; neighbours 1 S at 1.48 Å, 1 Mn at 2.01 Å
O ×1; neighbours 1 S at 1.47 Å, 1 Mn at 2.00 Å
O ×1; neighbours 1 S at 1.42 Å
O ×1; neighbours 1 S at 1.42 Å
O ×1; neighbours 1 S at 1.53 Å
O ×1; neighbours 1 S at 1.53 Å
O ×1; neighbours 1 N at 1.36 Å, 1 S at 1.74 Å
O ×1; neighbours 1 N at 1.35 Å, 1 S at 1.75 Å
O ×1; neighbours 1 N at 1.20 Å, 1 Mn at 2.28 Å
O ×1; neighbours 1 N at 1.20 Å, 1 Mn at 2.29 Å
O ×1; neighbours 1 N at 1.10 Å
O ×1; neighbours 1 N at 1.10 Å
O ×1; neighbours 1 O at 1.21 Å
O ×1; neighbours 1 O at 1.21 Å
O ×1; neighbours 1 O at 1.20 Å
O ×1; neighbours 1 O at 1.21 Å, 1 Mn at 2.40 Å
O ×1; neighbours 1 O at 1.21 Å
O ×1; neighbours 1 O at 1.21 Å
O ×1; neighbours 1 O at 1.20 Å, 1 Mn at 2.50 Å
O ×1; neighbours 1 O at 1.21 Å
Volume 262.0 Å³ per formula unit, formation energy -1445 kJ/mol

CoI2O6
Space group P2_12_12_1 (No. 19), 36 atoms in the conventional cell
Cell: a = 5.333 Å, b = 5.553 Å, c = 17.744 Å
Co ×4; neighbours 6 O at 2.08–2.33 Å
I ×4; neighbours 3 O at 1.81–1.84 Å
I ×4; neighbours 3 O at 1.81–1.83 Å
O ×4; neighbours 1 I at 1.84 Å, 1 Co at 2.33 Å
O ×4; neighbours 1 I at 1.83 Å, 1 Co at 2.08 Å
O ×4; neighbours 1 I at 1.81 Å, 1 Co at 2.24 Å
O ×4; neighbours 1 I at 1.81 Å, 1 Co at 2.08 Å
O ×4; neighbours 1 I at 1.83 Å, 1 Co at 2.09 Å
O ×4; neighbours 1 I at 1.83 Å, 1 Co at 2.08 Å
Volume 131.3 Å³ per formula unit, formation energy -483 kJ/mol